## Relaxed crystal structures (calculated, ±3 kJ/mol per atom)

Na2Zn3GeS6O24
Space group P3 (No. 143), 108 atoms in the conventional cell
Cell: a = 8.180 Å, c = 22.136 Å
Na ×1 at 0.0000 0.0000 0.5024; neighbours 6 O at 2.42–2.76 Å
Na ×1 at 0.0000 0.0000 0.0042; neighbours 6 O at 2.45–2.50 Å
Na ×1 at 0.6667 0.3333 0.8377; neighbours 6 O at 2.31–2.59 Å
Na ×1 at 0.6667 0.3333 0.3396; neighbours 6 O at 2.49 Å
Na ×1 at 0.3333 0.6667 0.1806; neighbours 6 O at 2.42–3.02 Å
Na ×1 at 0.3333 0.6667 0.6627; neighbours 6 O at 2.31–2.48 Å
Zn ×1 at 0.0000 0.0000 0.6403; neighbours 6 O at 2.04–2.10 Å
Zn ×1 at 0.0000 0.0000 0.1475; neighbours 6 O at 1.98–2.14 Å
Zn ×1 at 0.6667 0.3333 0.6840; neighbours 6 O at 1.99–2.27 Å
Zn ×1 at 0.6667 0.3333 0.1875; neighbours 6 O at 2.08–2.12 Å
Zn ×1 at 0.6667 0.3333 0.9885; neighbours 6 O at 1.99–2.11 Å
Zn ×1 at 0.6667 0.3333 0.4870; neighbours 6 O at 1.98–2.16 Å
Zn ×1 at 0.3333 0.6667 0.5226; neighbours 6 O at 2.08–2.10 Å
Zn ×1 at 0.3333 0.6667 0.3236; neighbours 6 O at 2.00–2.15 Å
Zn ×1 at 0.3333 0.6667 0.8003; neighbours 6 O at 2.03–2.07 Å
Ge ×1 at 0.0000 0.0000 0.3460; neighbours 6 O at 1.85–1.88 Å
Ge ×1 at 0.0000 0.0000 0.8503; neighbours 6 O at 1.82–1.96 Å
Ge ×1 at 0.3333 0.6667 0.0110; neighbours 6 O at 1.86–1.88 Å
S ×3 at 0.2943 0.0051 0.2500; neighbours 4 O at 1.45–1.51 Å
S ×3 at 0.2914 0.2845 0.7527; neighbours 4 O at 1.43–1.56 Å
S ×3 at 0.9699 0.3417 0.5861; neighbours 4 O at 1.45–1.48 Å
S ×3 at 0.9742 0.6335 0.0790; neighbours 4 O at 1.45–1.53 Å
S ×3 at 0.6238 0.6761 0.9133; neighbours 4 O at 1.43–1.51 Å
S ×3 at 0.6389 0.9656 0.4143; neighbours 4 O at 1.44–1.53 Å
O ×3 at 0.2174 0.0763 0.2990; neighbours 1 S at 1.51 Å, 1 Ge at 1.88 Å
O ×3 at 0.2105 0.1867 0.8145; neighbours 1 S at 1.56 Å, 1 Ge at 1.82 Å
O ×3 at 0.8502 0.0610 0.7051; neighbours 1 S at 1.43 Å, 1 Zn at 2.10 Å
O ×3 at 0.7986 0.7809 0.1919; neighbours 1 S at 1.45 Å, 1 Zn at 1.98 Å
O ×3 at 0.9044 0.3863 0.6424; neighbours 1 S at 1.47 Å, 1 Zn at 1.99 Å
O ×3 at 0.8980 0.5298 0.1346; neighbours 1 S at 1.45 Å, 1 Zn at 2.12 Å
O ×3 at 0.4236 0.2596 0.0304; neighbours 1 S at 1.46 Å, 1 Zn at 1.99 Å
O ×3 at 0.4905 0.1033 0.5328; neighbours 1 S at 1.45 Å, 1 Zn at 1.98 Å
O ×3 at 0.5512 0.7487 0.9633; neighbours 1 S at 1.51 Å, 1 Ge at 1.88 Å
O ×3 at 0.5602 0.8537 0.4679; neighbours 1 S at 1.44 Å, 1 Zn at 2.10 Å
O ×3 at 0.0875 0.5916 0.3645; neighbours 1 S at 1.46 Å, 1 Zn at 2.00 Å
O ×3 at 0.1311 0.4679 0.8571; neighbours 1 S at 1.43 Å, 1 Zn at 2.07 Å
O ×3 at 0.0776 0.8721 0.3969; neighbours 1 S at 1.53 Å, 1 Ge at 1.85 Å, 1 Na at 2.76 Å
O ×3 at 0.9976 0.1725 0.9114; neighbours 1 S at 1.49 Å, 1 Ge at 1.96 Å, 1 Na at 2.50 Å
O ×3 at 0.9146 0.1398 0.5840; neighbours 1 S at 1.48 Å, 1 Zn at 2.04 Å, 1 Na at 2.42 Å
O ×3 at 0.0632 0.8376 0.0859; neighbours 1 S at 1.46 Å, 1 Zn at 2.14 Å, 1 Na at 2.45 Å
O ×3 at 0.6425 0.1350 0.7595; neighbours 1 S at 1.45 Å, 1 Zn at 2.27 Å, 1 Na at 2.31 Å
O ×3 at 0.6346 0.5021 0.2511; neighbours 1 S at 1.46 Å, 1 Zn at 2.08 Å, 1 Na at 2.49 Å
O ×3 at 0.6066 0.4963 0.9285; neighbours 1 S at 1.45 Å, 1 Zn at 2.11 Å, 1 Na at 2.59 Å
O ×3 at 0.7264 0.1685 0.4238; neighbours 1 S at 1.46 Å, 1 Zn at 2.16 Å, 1 Na at 2.49 Å
O ×3 at 0.4141 0.5404 0.0616; neighbours 1 S at 1.53 Å, 1 Ge at 1.86 Å, 1 Na at 3.02 Å
O ×3 at 0.2786 0.8228 0.5854; neighbours 1 S at 1.47 Å, 1 Zn at 2.08 Å, 1 Na at 2.31 Å
O ×3 at 0.2471 0.8105 0.2608; neighbours 1 S at 1.46 Å, 1 Zn at 2.15 Å, 1 Na at 2.42 Å
O ×3 at 0.2480 0.4369 0.7467; neighbours 1 S at 1.46 Å, 1 Zn at 2.03 Å, 1 Na at 2.48 Å
Volume 427.6 Å³ per formula unit, formation energy -6020 kJ/mol

Ag8Ge3O10
Space group Pc (No. 7), 168 atoms in the conventional cell
Cell: a = 12.088 Å, b = 10.569 Å, c = 18.684 Å, β = 91.64 °
Ag: neighbours 2 to 5 O at 2.11–2.70 Å
Ge: neighbours 4 O at 1.72–1.81 Å
O: neighbours 1 to 2 Ge at 1.72–1.81 Å, 0 to 4 Ag at 2.11–2.70 Å
Volume 298.2 Å³ per formula unit, formation energy -1868 kJ/mol

LiMn2O4
Space group Cc (No. 9), 84 atoms in the conventional cell
Cell: a = 9.887 Å, b = 5.645 Å, c = 13.920 Å, β = 92.00 °
Li ×4 at 0.4098 0.8885 0.1826; neighbours 6 O at 1.94–2.23 Å
Li ×4 at 0.4156 0.3561 0.1907; neighbours 6 O at 1.86–2.41 Å
Li ×4 at 0.3425 0.6281 0.3227; neighbours 6 O at 1.95–2.16 Å
Mn ×4 at 0.3622 0.1210 0.4910; neighbours 6 O at 1.87–2.46 Å
Mn ×4 at 0.3788 0.6217 0.5047; neighbours 6 O at 1.87–2.27 Å
Mn ×4 at 0.1548 0.6248 0.1585; neighbours 6 O at 1.86–1.95 Å, 1 Mn at 2.80 Å
Mn ×4 at 0.1549 0.1287 0.1601; neighbours 6 O at 1.85–1.98 Å, 1 Mn at 2.80 Å
Mn ×4 at 0.0994 0.6249 0.8458; neighbours 6 O at 1.87–2.14 Å, 1 Mn at 2.82 Å
Mn ×4 at 0.1014 0.1257 0.8447; neighbours 6 O at 1.82–1.99 Å, 1 Mn at 2.82 Å
O ×4 at 0.4322 0.1345 0.9237; neighbours 3 Mn at 1.87–2.01 Å, 1 Li at 2.11 Å
O ×4 at 0.4417 0.6213 0.9190; neighbours 3 Mn at 1.92–1.95 Å, 1 Li at 2.16 Å
O ×4 at 0.3108 0.6344 0.0801; neighbours 3 Mn at 1.92–1.94 Å, 2 Li at 2.23–2.41 Å
O ×4 at 0.3128 0.1230 0.0850; neighbours 3 Mn at 1.91–1.97 Å, 2 Li at 2.10–2.20 Å
O ×4 at 0.1896 0.3700 0.9070; neighbours 3 Mn at 1.83–2.27 Å, 1 Li at 1.95 Å
O ×4 at 0.1834 0.8813 0.9088; neighbours 3 Mn at 1.82–2.07 Å
O ×4 at 0.0657 0.3744 0.0975; neighbours 3 Mn at 1.85–2.46 Å, 1 Li at 1.98 Å
O ×4 at 0.0628 0.8789 0.0990; neighbours 3 Mn at 1.87–2.21 Å, 1 Li at 1.97 Å
O ×4 at 0.0234 0.3760 0.7596; neighbours 2 Li at 1.92–2.02 Å, 3 Mn at 1.95–1.98 Å
O ×4 at 0.0191 0.8757 0.7604; neighbours 3 Mn at 1.97–2.00 Å, 3 Li at 1.98–2.12 Å
O ×4 at 0.2399 0.3818 0.2326; neighbours 2 Li at 1.86–2.11 Å, 3 Mn at 1.90–2.14 Å
O ×4 at 0.2342 0.8716 0.2405; neighbours 2 Li at 1.94–2.06 Å, 3 Mn at 1.95–1.99 Å
Volume 64.7 Å³ per formula unit, formation energy -1379 kJ/mol